## CaTF6, T = Ni, Pd and Pt, space group R-3 (No. 148) (calculated, from a machine-learned potential, ±0.7 kcal/mol per atom)

| compound | a (Å) | c (Å) | T–F distance (Å) | energy of formation (kcal/mol) |
| --- | --- | --- | --- | --- |
| CaNiF6 | 5.003 | 13.920 | 1.77 | -462 |
| CaPdF6 | 5.125 | 14.601 | 1.89 | -440 |
| CaPtF6 | 5.194 | 14.823 | 1.93 | -458 |